# Relaxed crystal structures (calculated, from a machine-learned potential, ±0.05 eV/atom)

### K4MgMo2S2O6
Space group Cm (No. 8), 30 atoms in the conventional cell
Cell: a = 15.294 Å, b = 6.322 Å, c = 7.446 Å, β = 117.45 °
K ×2 at 0.9758 0.5000 0.1896; neighbours 4 O at 2.59–2.89 Å, 2 S at 3.04–3.09 Å
K ×2 at 0.9923 0.5000 0.7798; neighbours 4 O at 2.81–2.88 Å, 2 S at 3.18–3.31 Å
K ×2 at 0.7142 0.5000 0.7969; neighbours 3 O at 2.63–2.76 Å, 3 S at 3.40–3.53 Å
K ×2 at 0.9105 0.0000 0.2824; neighbours 4 O at 2.52–3.04 Å, 2 S at 3.55 Å
Mg ×2 at 0.6945 0.0000 0.3101; neighbours 3 O at 1.95–1.99 Å, 1 S at 2.54 Å
Mo ×2 at 0.6525 0.5000 0.2347; neighbours 3 O at 1.78–1.85 Å, 1 S at 2.29 Å
Mo ×2 at 0.8289 0.0000 0.7628; neighbours 3 O at 1.77–1.87 Å, 1 S at 2.32 Å
S ×2 at 0.8181 0.5000 0.3297; neighbours 1 Mo at 2.29 Å, 5 K at 3.04–3.55 Å
S ×2 at 0.6579 0.0000 0.6102; neighbours 1 Mo at 2.32 Å, 1 Mg at 2.54 Å, 4 K at 3.09–3.40 Å
O ×2 at 0.6001 0.5000 0.4036; neighbours 1 Mo at 1.78 Å, 2 K at 2.61–2.63 Å
O ×2 at 0.8322 0.0000 0.5149; neighbours 1 Mo at 1.87 Å, 1 Mg at 1.95 Å, 1 K at 2.52 Å
O ×4 at 0.6203 0.7664 0.1216; neighbours 1 Mo at 1.85 Å, 1 Mg at 1.99 Å, 2 K at 2.81–2.89 Å
O ×4 at 0.8745 0.7616 0.9002; neighbours 1 Mo at 1.77 Å, 4 K at 2.59–3.04 Å
Volume 319.4 Å³ per formula unit, formation energy -1.762 eV/atom

---

### MgCo4As4S4
Space group P1 (No. 1), 13 atoms in the conventional cell
Cell: a = 5.530 Å, b = 5.629 Å, c = 7.122 Å, α = 85.10 °, β = 86.69 °, γ = 89.93 °
Mg ×1 at 0.3005 0.2756 0.0391; neighbours 3 S at 2.43–2.46 Å
Co ×1 at 0.5355 0.5202 0.3127; neighbours 2 S at 2.24 Å, 3 As at 2.32–2.37 Å
Co ×1 at 0.9989 0.4752 0.6905; neighbours 2 S at 2.23–2.26 Å, 3 As at 2.31–2.36 Å
Co ×1 at 0.0048 0.0182 0.3082; neighbours 2 S at 2.21–2.23 Å, 3 As at 2.31–2.40 Å
Co ×1 at 0.4707 0.9762 0.6909; neighbours 2 S at 2.23 Å, 3 As at 2.32–2.39 Å
As ×1 at 0.1292 0.3981 0.3799; neighbours 1 S at 2.31 Å, 3 Co at 2.35 Å
As ×1 at 0.3899 0.8927 0.3766; neighbours 3 Co at 2.31–2.39 Å, 1 S at 2.34 Å
As ×1 at 0.6123 0.3626 0.6220; neighbours 3 Co at 2.32–2.37 Å, 1 S at 2.33 Å
As ×1 at 0.8659 0.8597 0.6191; neighbours 3 Co at 2.31–2.40 Å, 1 S at 2.34 Å
S ×1 at 0.8987 0.6697 0.2078; neighbours 2 Co at 2.23 Å, 1 As at 2.31 Å
S ×1 at 0.6588 0.1689 0.2135; neighbours 2 Co at 2.21–2.25 Å, 1 As at 2.34 Å, 1 Mg at 2.45 Å
S ×1 at 0.1038 0.1035 0.7858; neighbours 2 Co at 2.23 Å, 1 As at 2.34 Å, 1 Mg at 2.43 Å
S ×1 at 0.3524 0.6050 0.7895; neighbours 2 Co at 2.23–2.26 Å, 1 As at 2.33 Å, 1 Mg at 2.46 Å
Volume 220.5 Å³ per formula unit, formation energy -0.344 eV/atom

---

### ZrNi2Al
Space group Fm-3m (No. 225), 16 atoms in the conventional cell
Cell: a = 6.095 Å
Zr ×4 at 0.5000 0.0000 0.0000; neighbours 8 Ni at 2.64 Å, 6 Al at 3.05 Å, 12 Zr at 4.31 Å
Al ×4 at 0.0000 0.0000 0.0000; neighbours 8 Ni at 2.64 Å, 6 Zr at 3.05 Å
Ni ×8 at 0.2500 0.2500 0.7500; neighbours 4 Al at 2.64 Å, 4 Zr at 2.64 Å, 6 Ni at 3.05 Å
Volume 56.6 Å³ per formula unit, formation energy -0.626 eV/atom
Same arrangement of atoms: LiNpRh2, ErTaOs2